## Crystal structure (calculated, ±1.2 kcal/mol per atom)

YPd3
Space group Pm-3m (No. 221), 4 atoms in the conventional cell
Cell: a = 4.057 Å
Y ×1 at 0.5000 0.5000 0.5000; neighbours 12 Pd at 2.87 Å, 6 Y at 4.06 Å
Pd ×3 at 0.0000 0.0000 0.5000; neighbours 4 Y at 2.87 Å, 8 Pd at 2.87 Å
Volume 66.8 Å³ per formula unit, formation energy -84 kcal/mol
Same arrangement of atoms: NdIr3, NdEr3, PrPd3, NbIr3